## Crystal structures (computed, machine-learned potential, ±0.7 kcal/mol per atom)

### W2N5Cl6
Space group P-1 (No. 2), 26 atoms in the conventional cell
Cell: a = 7.723 Å, b = 8.142 Å, c = 10.063 Å, α = 73.71 °, β = 84.74 °, γ = 69.18 °
W ×2 at 0.3496 0.2278 0.2623; neighbours 3 N at 1.71–2.54 Å, 3 Cl at 2.27–2.30 Å
W ×2 at 0.5741 0.7139 0.3952; neighbours 2 N at 1.71–2.06 Å, 4 Cl at 2.26–2.77 Å
N ×2 at 0.2960 0.1036 0.0701; neighbours 1 N at 1.20 Å, 1 W at 2.54 Å
N ×2 at 0.2051 0.0067 0.0958; neighbours 2 N at 1.16–1.20 Å
N ×2 at 0.1170 0.9127 0.1206; neighbours 1 N at 1.16 Å
N ×2 at 0.3912 0.2869 0.4037; neighbours 2 W at 1.71–2.06 Å
N ×2 at 0.4707 0.9449 0.3368; neighbours 2 W at 1.71–2.09 Å
Cl ×2 at 0.0866 0.1644 0.3437; neighbours 1 W at 2.30 Å
Cl ×2 at 0.6318 0.1891 0.1552; neighbours 1 W at 2.30 Å
Cl ×2 at 0.1954 0.4964 0.1093; neighbours 1 W at 2.27 Å
Cl ×2 at 0.2956 0.6579 0.4836; neighbours 2 W at 2.40–2.77 Å
Cl ×2 at 0.8752 0.6895 0.3628; neighbours 1 W at 2.26 Å
Cl ×2 at 0.5507 0.6272 0.2025; neighbours 1 W at 2.28 Å
Volume 283.8 Å³ per formula unit, formation energy -74 kcal/mol

### W2NCl8
Space group P-1 (No. 2), 11 atoms in the conventional cell
Cell: a = 6.174 Å, b = 6.237 Å, c = 6.922 Å, α = 89.69 °, β = 81.20 °, γ = 83.01 °
W ×2 at 0.0539 0.5987 0.2327; neighbours 1 N at 1.82 Å, 5 Cl at 2.26–2.62 Å
N ×1 at 0.0000 0.5000 0.0000; neighbours 2 W at 1.82 Å
Cl ×2 at 0.6196 0.6137 0.7751; neighbours 1 W at 2.27 Å
Cl ×2 at 0.8878 0.3022 0.4137; neighbours 2 W at 2.47–2.62 Å
Cl ×2 at 0.2820 0.2050 0.6867; neighbours 1 W at 2.27 Å
Cl ×2 at 0.7810 0.1104 0.8776; neighbours 1 W at 2.26 Å
Volume 261.4 Å³ per formula unit, formation energy -221 kcal/mol